# Relaxed crystal structures (calculated, machine-learned potential, ±0.05 eV per atom)

Na2CuInBr6
Space group Fm-3m (No. 225), 40 atoms in the conventional cell
Cell: a = 10.499 Å
Na ×8 at 0.2500 0.7500 0.2500; neighbours 12 Br at 3.71 Å
In ×4 at 0.0000 0.0000 0.0000; neighbours 6 Br at 2.64 Å
Cu ×4 at 0.0000 0.0000 0.5000; neighbours 6 Br at 2.61 Å
Br ×24 at 0.2516 0.0000 0.0000; neighbours 1 Cu at 2.61 Å, 1 In at 2.64 Å, 4 Na at 3.71 Å
Volume 289.3 Å³ per formula unit, formation energy -10.57 eV per formula unit

Li2MnVH2P2O10
Space group P-1 (No. 2), 36 atoms in the conventional cell
Cell: a = 6.771 Å, b = 7.214 Å, c = 7.962 Å, α = 90.64 °, β = 93.32 °, γ = 117.76 °
Li ×2 at 0.0670 0.8201 0.6811; neighbours 5 O at 1.97–2.16 Å
Li ×2 at 0.4298 0.1716 0.8208; neighbours 5 O at 2.02–2.10 Å
Mn ×1 at 0.5000 0.5000 0.5000; neighbours 6 O at 1.96–2.13 Å
Mn ×1 at 0.5000 0.0000 0.5000; neighbours 6 O at 1.89–2.13 Å
V ×1 at 0.0000 0.5000 0.0000; neighbours 6 O at 1.96–2.06 Å
V ×1 at 0.0000 0.0000 0.0000; neighbours 6 O at 1.93–2.04 Å
P ×2 at 0.4769 0.7692 0.8496; neighbours 4 O at 1.52–1.54 Å
P ×2 at 0.0195 0.2326 0.6559; neighbours 4 O at 1.52–1.55 Å
H ×2 at 0.7806 0.6527 0.8516; neighbours 1 O at 0.98 Å
H ×2 at 0.2870 0.6517 0.3584; neighbours 1 O at 0.98 Å
O ×2 at 0.3245 0.6658 0.9939; neighbours 1 P at 1.54 Å, 1 V at 1.96 Å, 1 Li at 2.04 Å
O ×2 at 0.1094 0.1142 0.7708; neighbours 1 P at 1.54 Å, 2 Li at 2.02–2.11 Å, 1 V at 2.04 Å
O ×2 at 0.3790 0.8813 0.7367; neighbours 1 P at 1.53 Å, 2 Li at 1.97–2.05 Å, 1 Mn at 2.13 Å
O ×2 at 0.6938 0.9362 0.9442; neighbours 1 P at 1.54 Å, 1 V at 1.93 Å, 1 Li at 2.10 Å
O ×2 at 0.1982 0.9310 0.4411; neighbours 1 P at 1.55 Å, 1 Mn at 1.89 Å, 1 Li at 2.16 Å
O ×2 at 0.5231 0.6133 0.7521; neighbours 1 P at 1.52 Å, 1 Mn at 2.13 Å
O ×2 at 0.1759 0.3343 0.5138; neighbours 1 P at 1.54 Å, 1 Mn at 1.96 Å, 1 Li at 2.08 Å
O ×2 at 0.0244 0.6114 0.2440; neighbours 1 P at 1.52 Å, 1 V at 2.06 Å
O ×2 at 0.9372 0.7197 0.8972; neighbours 1 H at 0.98 Å, 1 Li at 1.97 Å, 2 V at 2.00–2.02 Å
O ×2 at 0.4443 0.7208 0.4019; neighbours 1 H at 0.98 Å, 2 Mn at 1.96–2.01 Å, 1 Li at 2.02 Å
Volume 171.6 Å³ per formula unit, formation energy -41.95 eV per formula unit

Tl3AsS3
Space group R3m (No. 160), 21 atoms in the conventional cell
Cell: a = 9.440 Å, c = 6.977 Å
Tl ×9 at 0.5385 0.4615 0.4617; neighbours 5 S at 3.01–3.41 Å
As ×3 at 0.6667 0.3333 0.8869; neighbours 3 S at 2.25 Å
S ×9 at 0.5428 0.4572 0.0288; neighbours 1 As at 2.25 Å, 5 Tl at 3.01–3.41 Å
Volume 179.5 Å³ per formula unit, formation energy -2.14 eV per formula unit

Be17Sc2
Space group P6_3/mmc (No. 194), 38 atoms in the conventional cell
Cell: a = 7.497 Å, c = 7.329 Å
Sc ×2 at 0.0000 0.0000 0.2500; neighbours 18 Be at 2.68–2.89 Å, 2 Sc at 3.66 Å
Sc ×2 at 0.3333 0.6667 0.2500; neighbours 20 Be at 2.61–2.84 Å
Be ×12 at 0.1664 0.3328 0.0115; neighbours 9 Be at 2.17–2.36 Å, 3 Sc at 2.78–2.89 Å
Be ×4 at 0.3333 0.6667 0.6055; neighbours 7 Be at 2.12–2.33 Å, 1 Sc at 2.61 Å
Be ×12 at 0.9542 0.3317 0.2500; neighbours 8 Be at 2.14–2.36 Å, 2 Sc at 2.68–2.69 Å
Be ×6 at 0.5000 0.0000 0.0000; neighbours 10 Be at 2.15–2.30 Å, 2 Sc at 2.84 Å
Volume 178.3 Å³ per formula unit, formation energy -3.47 eV per formula unit


# Relaxed crystal structures (±5 kJ/mol per atom)

### Sr2Ni2YO7
Space group Imm2 (No. 44), 48 atoms in the conventional cell
Cell: a = 5.236 Å, b = 23.376 Å, c = 5.265 Å
Sr ×4 at 0.5000 0.5840 0.5106; neighbours 10 O at 2.60–3.18 Å
Sr ×4 at 0.0000 0.4164 0.9595; neighbours 10 O at 2.51–3.22 Å
Y ×4 at 0.0000 0.7498 0.9898; neighbours 8 O at 2.29–2.39 Å
Ni ×4 at 0.0000 0.6763 0.4845; neighbours 5 O at 1.80–1.85 Å
Ni ×4 at 0.5000 0.3329 0.9980; neighbours 5 O at 1.89–1.98 Å
O ×4 at 0.1463 0.5000 0.6964; neighbours 1 O at 1.53 Å, 4 Sr at 2.51–2.87 Å
O ×8 at 0.2452 0.6922 0.2447; neighbours 2 Ni at 1.84–1.95 Å, 2 Y at 2.29 Å, 2 Sr at 3.18–3.22 Å
O ×8 at 0.7544 0.6862 0.7333; neighbours 2 Ni at 1.85–1.98 Å, 2 Y at 2.38 Å, 2 Sr at 2.97 Å
O ×4 at 0.5000 0.5865 0.0174; neighbours 1 Ni at 1.89 Å, 4 Sr at 2.60–2.67 Å
O ×4 at 0.0000 0.4004 0.4624; neighbours 1 Ni at 1.80 Å, 4 Sr at 2.64–2.67 Å
Volume 161.1 Å³ per formula unit, formation energy -2512 kJ/mol

### LiBa4Ge4O12
Space group P1 (No. 1), 21 atoms in the conventional cell
Cell: a = 4.701 Å, b = 5.644 Å, c = 12.907 Å, α = 90.87 °, β = 92.34 °, γ = 90.73 °
Ba ×1 at 0.2339 0.7386 0.8876; neighbours 8 O at 2.70–3.55 Å
Ba ×1 at 0.7788 0.7019 0.1570; neighbours 6 O at 2.61–3.17 Å
Ba ×1 at 0.7670 0.3033 0.6385; neighbours 9 O at 2.58–3.31 Å
Ba ×1 at 0.2369 0.1992 0.3624; neighbours 8 O at 2.61–3.15 Å
Li ×1 at 0.6868 0.7599 0.7384; neighbours 4 O at 1.81–2.38 Å
Ge ×1 at 0.7659 0.2347 0.9034; neighbours 4 O at 1.79–2.03 Å
Ge ×1 at 0.2975 0.2244 0.0762; neighbours 4 O at 1.74–1.78 Å
Ge ×1 at 0.2090 0.8307 0.5800; neighbours 4 O at 1.71–1.81 Å
Ge ×1 at 0.6892 0.7015 0.4354; neighbours 4 O at 1.71–1.82 Å
O ×1 at 0.7291 0.5123 0.8386; neighbours 1 Ge at 1.79 Å, 1 Li at 1.93 Å, 3 Ba at 2.73–2.84 Å
O ×1 at 0.2637 0.9195 0.0942; neighbours 1 Ge at 1.75 Å, 3 Ba at 2.73–2.84 Å
O ×1 at 0.2681 0.1311 0.5762; neighbours 1 Ge at 1.72 Å, 3 Ba at 2.62–2.79 Å
O ×1 at 0.7552 0.4072 0.4159; neighbours 1 Ge at 1.71 Å, 3 Ba at 2.67–2.94 Å
O ×1 at 0.8451 0.0291 0.7948; neighbours 1 Li at 1.81 Å, 1 Ge at 1.86 Å, 3 Ba at 2.58–3.55 Å
O ×1 at 0.2126 0.4002 0.1819; neighbours 1 Ge at 1.74 Å, 3 Ba at 2.61–3.17 Å
O ×1 at 0.3181 0.6662 0.6838; neighbours 1 Ge at 1.71 Å, 1 Li at 1.91 Å, 3 Ba at 2.70–3.31 Å
O ×1 at 0.7554 0.9016 0.3408; neighbours 1 Ge at 1.71 Å, 3 Ba at 2.62–3.00 Å
O ×1 at 0.3148 0.7131 0.4582; neighbours 2 Ge at 1.79 Å, 2 Ba at 3.05–3.15 Å
O ×1 at 0.8280 0.7888 0.5641; neighbours 2 Ge at 1.81 Å, 1 Li at 2.38 Å, 2 Ba at 2.93–3.07 Å
O ×1 at 0.6473 0.3185 0.0490; neighbours 2 Ge at 1.77–2.03 Å, 1 Ba at 2.61 Å
O ×1 at 0.1337 0.2891 0.9532; neighbours 2 Ge at 1.78–1.84 Å, 2 Ba at 2.73–3.25 Å
Volume 342.1 Å³ per formula unit, formation energy -5027 kJ/mol

### CrO2
Space group Cmcm (No. 63), 12 atoms in the conventional cell
Cell: a = 2.812 Å, b = 5.068 Å, c = 9.530 Å
Cr ×4 at 0.5000 0.0000 0.5000; neighbours 6 O at 1.89–1.95 Å
O ×8 at 0.5000 0.3349 0.5998; neighbours 3 Cr at 1.89–1.95 Å
Volume 34.0 Å³ per formula unit, formation energy -520 kJ/mol

### Nd2Fe20Si2C
Space group P-1 (No. 2), 25 atoms in the conventional cell
Cell: a = 6.411 Å, b = 7.781 Å, c = 7.809 Å, α = 81.19 °, β = 65.85 °, γ = 66.52 °
Nd ×2 at 0.8737 0.7496 0.2539; neighbours 1 C at 2.62 Å, 20 Fe at 3.07–3.46 Å, 2 Si at 3.50–3.53 Å
Fe ×2 at 0.6507 0.1752 0.4154; neighbours 1 C at 1.87 Å, 10 Fe at 2.41–2.70 Å, 2 Nd at 3.18–3.26 Å
Fe ×2 at 0.6468 0.9194 0.6771; neighbours 1 C at 1.88 Å, 1 Si at 2.39 Å, 9 Fe at 2.39–2.67 Å, 2 Nd at 3.19–3.26 Å
Fe ×2 at 0.0585 0.6646 0.5805; neighbours 11 Fe at 2.44–3.46 Å, 2 Nd at 3.11–3.21 Å
Fe ×2 at 0.0593 0.0803 0.1603; neighbours 1 Si at 2.42 Å, 10 Fe at 2.45–3.42 Å, 2 Nd at 3.12–3.23 Å
Fe ×2 at 0.2210 0.5762 0.8377; neighbours 1 Si at 2.44 Å, 10 Fe at 2.48–3.43 Å, 2 Nd at 3.07–3.22 Å
Fe ×2 at 0.2344 0.3266 0.0789; neighbours 2 Si at 2.41–2.43 Å, 8 Fe at 2.47–2.70 Å, 2 Nd at 3.14–3.28 Å
Fe ×2 at 0.3196 0.4237 0.3228; neighbours 9 Fe at 2.39–2.69 Å, 1 Si at 2.40 Å, 2 Nd at 3.16–3.30 Å
Fe ×2 at 0.3173 0.8226 0.9213; neighbours 2 Si at 2.41 Å, 8 Fe at 2.48–2.68 Å, 2 Nd at 3.15–3.34 Å
Fe ×2 at 0.6283 0.2512 0.7498; neighbours 2 Si at 2.61–2.67 Å, 10 Fe at 2.63–2.76 Å, 2 Nd at 3.18–3.23 Å
Fe ×1 at 0.0000 0.0000 0.5000; neighbours 10 Fe at 2.39–2.64 Å, 2 Nd at 3.44 Å
Fe ×1 at 0.5000 0.5000 0.5000; neighbours 10 Fe at 2.39–2.67 Å, 2 Nd at 3.46 Å
Si ×1 at 0.5000 0.0000 0.0000; neighbours 10 Fe at 2.39–2.67 Å, 2 Nd at 3.53 Å
Si ×1 at 0.5000 0.5000 0.0000; neighbours 10 Fe at 2.40–2.61 Å, 2 Nd at 3.50 Å
C ×1 at 0.5000 0.0000 0.5000; neighbours 4 Fe at 1.87 Å, 2 Nd at 2.62 Å
Volume 326.0 Å³ per formula unit, formation energy -160 kJ/mol

### Ba3Tb2P4S16
Space group Pbcn (No. 60), 100 atoms in the conventional cell
Cell: a = 19.024 Å, b = 10.236 Å, c = 12.596 Å
Ba ×8 at 0.7726 0.7881 0.6111; neighbours 9 S at 3.21–3.54 Å
Ba ×4 at 0.5000 0.6176 0.7500; neighbours 8 S at 3.24–3.38 Å
Tb ×8 at 0.4259 0.8715 0.1123; neighbours 8 S at 2.74–3.01 Å
P ×8 at 0.8967 0.4950 0.6403; neighbours 4 S at 2.00–2.05 Å
P ×8 at 0.1310 0.9400 0.5473; neighbours 4 S at 2.01–2.07 Å
S ×8 at 0.3467 0.0667 0.2295; neighbours 1 P at 2.00 Å, 1 Tb at 2.91 Å, 1 Ba at 3.38 Å
S ×8 at 0.8306 0.5055 0.5148; neighbours 1 P at 2.02 Å, 1 Tb at 2.78 Å, 2 Ba at 3.21–3.32 Å
S ×8 at 0.1493 0.8799 0.1043; neighbours 1 P at 2.01 Å, 2 Ba at 3.23–3.38 Å
S ×8 at 0.8068 0.2050 0.3873; neighbours 1 P at 2.07 Å, 1 Tb at 2.84 Å, 2 Ba at 3.31–3.54 Å
S ×8 at 0.9837 0.3871 0.6001; neighbours 1 P at 2.05 Å, 2 Tb at 2.90–3.01 Å, 1 Ba at 3.36 Å
S ×8 at 0.0692 0.6810 0.8314; neighbours 1 P at 2.04 Å, 2 Tb at 2.81–2.87 Å, 1 Ba at 3.28 Å
S ×8 at 0.5313 0.3821 0.9150; neighbours 1 P at 2.04 Å, 1 Tb at 2.74 Å, 1 Ba at 3.24 Å
S ×8 at 0.1465 0.0684 0.8857; neighbours 1 P at 2.06 Å, 3 Ba at 3.26–3.31 Å
Volume 613.2 Å³ per formula unit, formation energy -3371 kJ/mol

### AgO
Space group F-43m (No. 216), 8 atoms in the conventional cell
Cell: a = 4.971 Å
Ag ×4 at 0.0000 0.0000 0.0000; neighbours 4 O at 2.15 Å
O ×4 at 0.7500 0.7500 0.2500; neighbours 4 Ag at 2.15 Å
Volume 30.7 Å³ per formula unit, formation energy 70 kJ/mol

### Eu4I6O
Space group P6_3mc (No. 186), 22 atoms in the conventional cell
Cell: a = 10.334 Å, c = 7.973 Å
Eu ×2 at 0.6667 0.3333 0.5965; neighbours 1 O at 2.37 Å, 9 I at 3.38–3.93 Å
Eu ×6 at 0.7945 0.5889 0.9877; neighbours 1 O at 2.41 Å, 7 I at 3.28–3.52 Å
I ×6 at 0.8649 0.7297 0.6086; neighbours 4 Eu at 3.28–3.55 Å
I ×6 at 0.5349 0.0699 0.2933; neighbours 6 Eu at 3.37–3.93 Å
O ×2 at 0.6667 0.3333 0.8941; neighbours 4 Eu at 2.37–2.41 Å
Volume 368.7 Å³ per formula unit, formation energy -2323 kJ/mol

### MgY2
Space group P-62m (No. 189), 6 atoms in the conventional cell
Cell: a = 6.041 Å, c = 5.599 Å
Y ×3 at 0.6516 0.0000 0.0000; neighbours 8 Y at 3.41–3.65 Å, 4 Mg at 3.42 Å
Y ×1 at 0.0000 0.0000 0.5000; neighbours 6 Mg at 3.49 Å, 6 Y at 3.50 Å
Mg ×2 at 0.6667 0.3333 0.5000; neighbours 9 Y at 3.42–3.49 Å, 3 Mg at 3.49 Å
Volume 88.5 Å³ per formula unit, formation energy 19 kJ/mol